M2Cu2Cd in P4/mbm (No. 127): M = Sm, Tb, Dy, Ho, Er and Tm (computed, ±0.05 eV per atom)

| compound | a (Å) | c (Å) | volume per formula unit (Å³) | M–Cu distance (Å) | energy of formation (eV per formula unit) |
| --- | --- | --- | --- | --- | --- |
| Sm2Cu2Cd | 7.579 | 3.791 | 108.9 | 2.90 | -1.41 |
| Tb2Cu2Cd | 7.497 | 3.723 | 104.6 | 2.86 | -1.49 |
| Dy2Cu2Cd | 7.478 | 3.695 | 103.3 | 2.85 | -1.55 |
| Ho2Cu2Cd | 7.458 | 3.671 | 102.1 | 2.84 | -1.59 |
| Er2Cu2Cd | 7.431 | 3.661 | 101.1 | 2.83 | -1.60 |
| Tm2Cu2Cd | 7.416 | 3.645 | 100.2 | 2.82 | -1.59 |

G2Fe14C in P4_2/mnm (No. 136): G = Gd, Tb, Dy, Ho, Er, Tm and Lu (±5 kJ/mol per atom)

compound  a (Å)  c (Å)   energy of formation (kJ/mol)
Gd2Fe14C  8.728  11.813  -53
Tb2Fe14C  8.717  11.779  -64
Dy2Fe14C  8.709  11.754  -69
Ho2Fe14C  8.704  11.733  -72
Er2Fe14C  8.698  11.711  -80
Tm2Fe14C  8.694  11.692  -81
Lu2Fe14C  8.686  11.657  -85

T2Ge2O7 in P4_12_12 (No. 92): T = Sm, Eu, Tb, Dy, Ho, Er, Tm and Lu (±0.03 eV/atom)

compound  a (Å)  c (Å)   volume per formula unit (Å³)  T–O distance (Å)  formation energy (eV/atom)
Sm2Ge2O7  6.907  12.565  149.8                         2.26              -2.910
Eu2Ge2O7  6.883  12.528  148.4                         2.25              -2.755
Tb2Ge2O7  6.829  12.430  144.9                         2.23              -2.947
Dy2Ge2O7  6.805  12.383  143.4                         2.21              -2.959
Ho2Ge2O7  6.781  12.339  141.8                         2.21              -2.973
Er2Ge2O7  6.762  12.302  140.6                         2.20              -2.984
Tm2Ge2O7  6.742  12.260  139.3                         2.19              -2.980
Lu2Ge2O7  6.703  12.189  136.9                         2.18              -2.980